## FeH3 polymorphs (computed, ±0.6 kcal/mol)

1) C2/m, 25.6 Å³ per formula unit, energy above the lowest 0.0 kcal/mol; a = 9.302 Å, b = 2.682 Å, c = 4.402 Å, β = 110.9 °
   Fe (0.500, 0.000, 0.000): 10 H at 1.86–2.49 Å, 4 Fe at 2.58 Å
   Fe (0.500, 0.500, 0.500): 8 H at 1.56–1.68 Å, 4 Fe at 2.58 Å
   H (0.608, 0.000, 0.667): 3 Fe at 1.68–2.06 Å
   H (0.392, 0.500, 0.716): 3 Fe at 1.61–1.86 Å
   H (0.163, 0.000, 0.771): 3 Fe at 1.56–2.49 Å
2) Pm-3m, 18.3 Å³ per formula unit, energy above the lowest 8.7 kcal/mol; a = 2.634 Å
   Fe (0.000, 0.000, 0.000): 12 H at 1.86 Å, 6 Fe at 2.63 Å
   H (0.500, 0.500, 0.000): 4 Fe at 1.86 Å